K2CuInQ6, Q = F, Cl and Br, space group Fm-3m (No. 225) (calculated, ±3 kJ/mol per atom)

| compound | a (Å) | shortest distance from Q (Å) | formation energy from the elements (kJ/mol) |
| --- | --- | --- | --- |
| K2CuInF6 | 8.483 | 2.05 | -2488 |
| K2CuInCl6 | 9.968 | 2.49 | -1537 |
| K2CuInBr6 | 10.548 | 2.63 | -1207 |


G2CuScF6, G = Na, K and Rb, space group Fm-3m (No. 225) (±0.03 eV per atom)

| compound | a (Å) | volume per formula unit (Å³) | G–F distance (Å) | formation energy from the elements (eV per formula unit) |
| --- | --- | --- | --- | --- |
| Na2CuScF6 | 8.291 | 142.5 | 2.93 | -30.19 |
| K2CuScF6 | 8.396 | 148.0 | 2.97 | -31.89 |
| Rb2CuScF6 | 8.501 | 153.6 | 3.01 | -32.08 |


K2T2O3, T = Ge, Sn and Pb, space group I2_13 (No. 199)

| compound | a (Å) | volume per formula unit (Å³) | energy of formation (eV per formula unit) |
| --- | --- | --- | --- |
| K2Ge2O3 | 7.950 | 125.6 | -11.73 |
| K2Sn2O3 | 8.278 | 141.8 | -11.57 |
| K2Pb2O3 | 8.340 | 145.0 | -9.64 |